# SrMg14SiO16 polymorphs (calculated, ±5 kcal/mol)

a) Cm, 321.0 Å³ per formula unit, energy above the lowest 0.0 kcal/mol; a = 12.117 Å, b = 12.114 Å, c = 4.373 Å, β = 90.0 °
   Sr: 6 O at 2.20–2.37 Å
   Mg: 6 O at 1.95–2.42 Å
   Si: 3 O at 1.66–1.84 Å
   O: 0 to 1 Si at 1.66–1.84 Å, 4 to 6 Mg at 1.95–2.42 Å, 0 to 2 Sr at 2.20–2.37 Å

b) Pm, 318.9 Å³ per formula unit, energy above the lowest 2.3 kcal/mol; a = 4.419 Å, b = 8.428 Å, c = 8.563 Å, β = 90.1 °
   Sr: 6 O at 2.21–2.35 Å
   Mg: 6 O at 1.95–2.32 Å
   Si: 4 O at 1.67–1.96 Å
   O: 0 to 1 Si at 1.67–1.96 Å, 4 to 6 Mg at 1.95–2.32 Å, 0 to 2 Sr at 2.21–2.35 Å

# SrMg14Sn polymorphs (±10 kJ/mol)

a) P-6m2, 389.4 Å³ per formula unit, relative energy 44.7 kJ/mol; a = 6.556 Å, c = 10.462 Å
   Sr: 12 Mg at 3.28–3.36 Å
   Mg: 10 to 12 Mg at 3.13–3.41 Å, 0 to 2 Sn at 3.14–3.28 Å, 0 to 2 Sr at 3.28–3.36 Å
   Sn: 12 Mg at 3.14–3.28 Å

b) Amm2, 386.8 Å³ per formula unit, relative energy 0.0 kJ/mol; a = 10.432 Å, b = 6.449 Å, c = 11.499 Å
   Sr: 2 Sn at 3.23 Å, 10 Mg at 3.29–3.34 Å
   Mg: 8 to 12 Mg at 3.12–3.37 Å, 0 to 2 Sn at 3.12–3.47 Å, 0 to 2 Sr at 3.29–3.34 Å
   Sn: 10 Mg at 3.12–3.47 Å, 2 Sr at 3.23 Å

# SrMg14Ti polymorphs

A) Amm2, 383.1 Å³ per formula unit, energy above the lowest 19.1 kJ/mol; a = 10.374 Å, b = 6.497 Å, c = 11.367 Å
   Sr: 10 Mg at 3.24–3.32 Å, 2 Ti at 3.26 Å
   Mg: 8 to 12 Mg at 3.08–3.38 Å, 0 to 2 Ti at 3.05–3.50 Å, 0 to 2 Sr at 3.24–3.32 Å
   Ti: 10 Mg at 3.05–3.50 Å, 2 Sr at 3.26 Å

B) P-6m2, 382.8 Å³ per formula unit, energy above the lowest 0.0 kJ/mol; a = 6.549 Å, c = 10.305 Å
   Sr: 12 Mg at 3.28–3.33 Å
   Mg: 10 to 12 Mg at 3.07–3.42 Å, 0 to 2 Ti at 3.06–3.27 Å, 0 to 2 Sr at 3.28–3.33 Å
   Ti: 12 Mg at 3.06–3.27 Å

# SrMg14TiO16 polymorphs (±20 kJ/mol)

1) P4/mmm, 316.7 Å³ per formula unit, energy above the lowest 0.0 kJ/mol; a = 8.552 Å, c = 4.330 Å
   Sr: 6 O at 2.17–2.32 Å
   Mg: 6 O at 1.96–2.22 Å
   Ti: 6 O at 2.16 Å
   O: 4 to 6 Mg at 1.96–2.22 Å, 0 to 2 Ti at 2.16 Å, 0 to 2 Sr at 2.17–2.32 Å
2) Pmmm, 317.8 Å³ per formula unit, energy above the lowest 18.2 kJ/mol; a = 4.325 Å, b = 8.546 Å, c = 8.597 Å
   Sr: 6 O at 2.16–2.33 Å
   Mg: 6 O at 1.95–2.22 Å
   Ti: 6 O at 2.02–2.23 Å
   O: 4 to 6 Mg at 1.95–2.22 Å, 0 to 2 Ti at 2.02–2.23 Å, 0 to 2 Sr at 2.16–2.33 Å